# Crystal structures (computed, ±5 kJ/mol per atom)

### GdCo2B2C
Space group I4/mmm (No. 139), 12 atoms in the conventional cell
Cell: a = 3.548 Å, c = 10.398 Å
Gd ×2 at 0.5000 0.5000 0.5000; neighbours 4 C at 2.51 Å, 8 B at 2.92 Å, 8 Co at 3.15 Å, 4 Gd at 3.55 Å
Co ×4 at 0.5000 0.0000 0.2500; neighbours 4 B at 2.09 Å, 4 Co at 2.51 Å, 4 Gd at 3.15 Å
B ×4 at 0.5000 0.5000 0.1439; neighbours 1 C at 1.50 Å, 4 Co at 2.09 Å, 4 Gd at 2.92 Å
C ×2 at 0.5000 0.5000 0.0000; neighbours 2 B at 1.50 Å, 4 Gd at 2.51 Å
Volume 65.4 Å³ per formula unit, formation energy -244 kJ/mol
Same arrangement of atoms: YbNi2B2C, SmNi2B2C, LuNi2B2C, TmNi2B2C

---

### TbCo2B2C
Space group I4/mmm (No. 139), 12 atoms in the conventional cell
Cell: a = 3.523 Å, c = 10.435 Å
Tb ×2 at 0.0000 0.0000 0.5000; neighbours 4 C at 2.49 Å, 8 B at 2.91 Å, 8 Co at 3.15 Å, 4 Tb at 3.52 Å
Co ×4 at 0.0000 0.5000 0.7500; neighbours 4 B at 2.08 Å, 4 Co at 2.49 Å, 4 Tb at 3.15 Å
B ×4 at 0.5000 0.5000 0.6435; neighbours 1 C at 1.50 Å, 4 Co at 2.08 Å, 4 Tb at 2.91 Å
C ×2 at 0.0000 0.0000 0.0000; neighbours 2 B at 1.50 Å, 4 Tb at 2.49 Å
Volume 64.7 Å³ per formula unit, formation energy -254 kJ/mol
Same arrangement of atoms: YCo2B2C, UNi2B2C, CePt2B2C, ThPd2B2C

---

### Y4Co16B3C
Space group P-6m2 (No. 187), 24 atoms in the conventional cell
Cell: a = 5.020 Å, c = 13.538 Å
Y ×2 at 0.6667 0.3333 0.2481; neighbours 18 Co at 2.90–3.20 Å, 2 Y at 3.36–3.41 Å
Y ×1 at 0.6667 0.3333 0.0000; neighbours 12 Co at 2.86 Å, 3 B at 2.90 Å, 3 C at 2.90 Å, 2 Y at 3.36 Å
Y ×1 at 0.6667 0.3333 0.5000; neighbours 6 B at 2.90 Å, 12 Co at 2.90 Å, 2 Y at 3.41 Å
Co ×6 at 0.6708 0.8354 0.1016; neighbours 1 C at 1.99 Å, 1 B at 2.01 Å, 7 Co at 2.46–2.75 Å, 4 Y at 2.86–3.20 Å
Co ×6 at 0.6664 0.8332 0.6072; neighbours 2 B at 2.05 Å, 7 Co at 2.43–2.90 Å, 4 Y at 2.90–3.18 Å
Co ×2 at 0.0000 0.0000 0.2492; neighbours 9 Co at 2.43–2.90 Å, 3 Y at 2.90 Å
Co ×2 at 0.3333 0.6667 0.2472; neighbours 9 Co at 2.45–2.90 Å, 3 Y at 2.90 Å
B ×1 at 0.0000 0.0000 0.5000; neighbours 6 Co at 2.05 Å, 3 Y at 2.90 Å
B ×1 at 0.3333 0.6667 0.0000; neighbours 6 Co at 2.01 Å, 3 Y at 2.90 Å
B ×1 at 0.3333 0.6667 0.5000; neighbours 6 Co at 2.05 Å, 3 Y at 2.90 Å
C ×1 at 0.0000 0.0000 0.0000; neighbours 6 Co at 1.99 Å, 3 Y at 2.90 Å
Volume 295.4 Å³ per formula unit, formation energy -566 kJ/mol

---

### Cr46B3C9
Space group P1 (No. 1), 58 atoms in the conventional cell
Cell: a = 7.519 Å, b = 7.529 Å, c = 13.020 Å, α = 73.53 °, β = 73.40 °, γ = 60.16 °
Cr ×1 at 0.6595 0.3403 1.0000; neighbours 2 C at 2.14 Å, 12 Cr at 2.40–2.93 Å
Cr ×1 at 0.1554 0.8489 0.4971; neighbours 1 C at 2.13 Å, 1 B at 2.16 Å, 12 Cr at 2.39–2.91 Å
Cr ×1 at 0.8277 0.1775 0.8277; neighbours 1 C at 2.12 Å, 1 B at 2.15 Å, 12 Cr at 2.39–2.92 Å
Cr ×1 at 0.3255 0.6793 0.3264; neighbours 1 C at 2.13 Å, 1 B at 2.15 Å, 12 Cr at 2.38–2.90 Å
Cr ×1 at 0.6516 0.0022 0.0028; neighbours 1 C at 2.12 Å, 1 B at 2.15 Å, 12 Cr at 2.39–2.90 Å
Cr ×1 at 0.1465 0.5005 0.4999; neighbours 2 B at 2.14 Å, 12 Cr at 2.36–2.89 Å
Cr ×1 at 0.1711 0.1690 0.8299; neighbours 2 C at 2.14 Å, 12 Cr at 2.37–2.93 Å
Cr ×1 at 0.6683 0.6689 0.3304; neighbours 2 C at 2.13 Å, 12 Cr at 2.42–2.94 Å
Cr ×1 at 0.0006 0.3356 0.0006; neighbours 2 C at 2.12 Å, 12 Cr at 2.39–2.95 Å
Cr ×1 at 0.4992 0.8378 0.5003; neighbours 2 C at 2.13–2.15 Å, 12 Cr at 2.38–2.95 Å
Cr ×1 at 0.8322 0.5004 0.4999; neighbours 2 C at 2.12 Å, 12 Cr at 2.36–2.97 Å
Cr ×1 at 0.3367 0.9999 0.0004; neighbours 2 C at 2.12 Å, 12 Cr at 2.39–2.94 Å
Cr ×1 at 0.3322 0.3218 0.6728; neighbours 1 C at 2.13 Å, 1 B at 2.16 Å, 12 Cr at 2.37–2.92 Å
Cr ×1 at 0.8290 0.8293 0.1703; neighbours 2 C at 2.14 Å, 12 Cr at 2.42–2.92 Å
Cr ×1 at 0.6679 0.3322 0.6691; neighbours 2 C at 2.12–2.14 Å, 12 Cr at 2.39–2.95 Å
Cr ×1 at 0.1682 0.8326 0.1680; neighbours 2 C at 2.12–2.14 Å, 12 Cr at 2.38–2.94 Å
Cr ×1 at 0.3356 0.6707 0.6709; neighbours 1 C at 2.12 Å, 1 B at 2.13 Å, 12 Cr at 2.35–2.93 Å
Cr ×1 at 0.8319 0.1687 0.1685; neighbours 2 C at 2.12–2.14 Å, 12 Cr at 2.40–2.94 Å
Cr ×1 at 0.3412 0.6586 0.9998; neighbours 2 C at 2.14 Å, 12 Cr at 2.40–2.93 Å
Cr ×1 at 0.8369 0.1629 0.4993; neighbours 2 C at 2.13 Å, 12 Cr at 2.39–2.95 Å
Cr ×1 at 0.5015 0.1516 0.5026; neighbours 1 C at 2.14 Å, 1 B at 2.16 Å, 12 Cr at 2.38–2.91 Å
Cr ×1 at 0.0031 0.6511 0.0028; neighbours 1 C at 2.12 Å, 1 B at 2.15 Å, 12 Cr at 2.39–2.91 Å
Cr ×1 at 0.1794 0.8265 0.8274; neighbours 1 C at 2.12 Å, 1 B at 2.14 Å, 12 Cr at 2.35–2.91 Å
Cr ×1 at 0.6767 0.3290 0.3281; neighbours 1 C at 2.12 Å, 1 B at 2.14 Å, 12 Cr at 2.40–2.92 Å
Cr ×1 at 0.0493 0.5689 0.8107; neighbours 1 C at 2.08 Å, 2 B at 2.15 Å, 10 Cr at 2.42–2.67 Å
Cr ×1 at 0.5480 0.0705 0.3090; neighbours 2 C at 2.08 Å, 1 B at 2.15 Å, 10 Cr at 2.42–2.66 Å
Cr ×1 at 0.5764 0.5736 0.8094; neighbours 3 C at 2.10 Å, 10 Cr at 2.45–2.65 Å
Cr ×1 at 0.0735 0.0753 0.3078; neighbours 3 C at 2.08–2.11 Å, 10 Cr at 2.44–2.65 Å
Cr ×1 at 0.8078 0.8103 0.5724; neighbours 2 C at 2.08 Å, 1 B at 2.16 Å, 10 Cr at 2.43–2.66 Å
Cr ×1 at 0.3091 0.3087 0.0742; neighbours 3 C at 2.09 Å, 10 Cr at 2.44–2.65 Å
Cr ×1 at 0.5727 0.0458 0.8097; neighbours 2 C at 2.09 Å, 1 B at 2.15 Å, 10 Cr at 2.43–2.66 Å
Cr ×1 at 0.0697 0.5483 0.3082; neighbours 2 C at 2.08 Å, 1 B at 2.17 Å, 10 Cr at 2.42–2.67 Å
Cr ×1 at 0.4595 0.9247 0.6921; neighbours 3 C at 2.09 Å, 10 Cr at 2.45–2.66 Å
Cr ×1 at 0.9563 0.4266 0.1910; neighbours 3 C at 2.09 Å, 10 Cr at 2.43–2.65 Å
Cr ×1 at 0.9289 0.9313 0.6900; neighbours 1 C at 2.08 Å, 2 B at 2.15 Å, 10 Cr at 2.41–2.67 Å
Cr ×1 at 0.4283 0.4286 0.1895; neighbours 2 C at 2.09 Å, 1 B at 2.15 Å, 10 Cr at 2.43–2.66 Å
Cr ×1 at 0.6910 0.6891 0.9289; neighbours 2 C at 2.09 Å, 1 B at 2.16 Å, 10 Cr at 2.42–2.66 Å
Cr ×1 at 0.1895 0.1907 0.4272; neighbours 2 C at 2.08 Å, 1 B at 2.16 Å, 10 Cr at 2.43–2.67 Å
Cr ×1 at 0.9269 0.4534 0.6916; neighbours 2 C at 2.08–2.10 Å, 1 B at 2.16 Å, 10 Cr at 2.43–2.67 Å
Cr ×1 at 0.4262 0.9570 0.1912; neighbours 3 C at 2.09 Å, 10 Cr at 2.44–2.65 Å
Cr ×1 at 0.9923 0.9922 0.9933; neighbours 12 Cr at 2.49–2.65 Å, 1 B at 2.70 Å
Cr ×1 at 0.4717 0.5001 0.4988; neighbours 12 Cr at 2.44–2.72 Å, 2 B at 2.71–2.74 Å
Cr ×1 at 0.3775 0.3748 0.8759; neighbours 16 Cr at 2.42–2.95 Å
Cr ×1 at 0.8759 0.8761 0.3748; neighbours 16 Cr at 2.42–2.96 Å
Cr ×1 at 0.1279 0.1247 0.6252; neighbours 16 Cr at 2.41–2.97 Å
Cr ×1 at 0.6256 0.6258 0.1257; neighbours 16 Cr at 2.42–2.94 Å
B ×1 at 0.8667 0.8646 0.8655; neighbours 9 Cr at 2.14–2.70 Å
B ×1 at 0.3659 0.3651 0.3641; neighbours 9 Cr at 2.14–2.71 Å
B ×1 at 0.0950 0.6361 0.6360; neighbours 9 Cr at 2.13–2.74 Å
C ×1 at 0.5854 0.1393 0.1394; neighbours 8 Cr at 2.09–2.14 Å
C ×1 at 0.8640 0.4157 0.8624; neighbours 8 Cr at 2.08–2.15 Å
C ×1 at 0.3631 0.9171 0.3612; neighbours 8 Cr at 2.08–2.13 Å
C ×1 at 0.6418 0.6384 0.6388; neighbours 8 Cr at 2.08–2.15 Å
C ×1 at 0.1391 0.1390 0.1386; neighbours 8 Cr at 2.08–2.14 Å
C ×1 at 0.4179 0.8615 0.8626; neighbours 8 Cr at 2.09–2.15 Å
C ×1 at 0.9174 0.3624 0.3613; neighbours 8 Cr at 2.08–2.15 Å
C ×1 at 0.6422 0.0835 0.6392; neighbours 8 Cr at 2.08–2.14 Å
C ×1 at 0.1395 0.5855 0.1391; neighbours 8 Cr at 2.08–2.15 Å
Volume 603.8 Å³ per formula unit, formation energy -353 kJ/mol

---

### Cr6BC3
Space group Amm2 (No. 38), 20 atoms in the conventional cell
Cell: a = 6.974 Å, b = 2.863 Å, c = 9.218 Å
Cr ×4 at 0.1821 0.5000 0.6440; neighbours 4 C at 1.99–2.18 Å, 1 B at 2.40 Å, 11 Cr at 2.54–2.95 Å
Cr ×4 at 0.3161 0.0000 0.8618; neighbours 3 C at 1.99–2.41 Å, 2 B at 2.21 Å, 11 Cr at 2.56–2.87 Å
Cr ×2 at 0.0000 0.5000 0.9009; neighbours 4 C at 1.94 Å, 12 Cr at 2.65–2.95 Å
Cr ×2 at 0.5000 0.0000 0.5833; neighbours 2 C at 1.94 Å, 2 B at 2.06 Å, 12 Cr at 2.70–2.87 Å
B ×2 at 0.5000 0.5000 0.7435; neighbours 8 Cr at 2.06–2.40 Å
C ×4 at 0.2441 0.0000 0.5020; neighbours 6 Cr at 1.94–1.99 Å
C ×2 at 0.0000 0.0000 0.7568; neighbours 8 Cr at 1.95–2.41 Å
Volume 92.0 Å³ per formula unit, formation energy -128 kJ/mol

---

### CsBC2F8
Space group P2_1/m (No. 11), 24 atoms in the conventional cell
Cell: a = 5.910 Å, b = 7.424 Å, c = 8.083 Å, β = 101.26 °
Cs ×2 at 0.5125 0.7500 0.7255; neighbours 13 F at 2.99–3.59 Å
B ×2 at 0.8202 0.2500 0.7012; neighbours 2 F at 1.40 Å, 2 C at 1.63–1.66 Å
C ×2 at 0.9182 0.7500 0.3368; neighbours 3 F at 1.35 Å, 1 B at 1.63 Å
C ×2 at 0.1859 0.7500 0.0949; neighbours 3 F at 1.36 Å, 1 B at 1.66 Å
F ×2 at 0.9756 0.7500 0.9914; neighbours 1 C at 1.36 Å, 1 Cs at 3.13 Å
F ×4 at 0.7912 0.6047 0.2751; neighbours 1 C at 1.35 Å, 1 Cs at 3.19 Å
F ×4 at 0.7073 0.0959 0.6262; neighbours 1 B at 1.40 Å, 2 Cs at 2.99–3.10 Å
F ×4 at 0.7031 0.3948 0.9534; neighbours 1 C at 1.36 Å, 2 Cs at 3.29 Å
F ×2 at 0.0777 0.2500 0.4946; neighbours 1 C at 1.36 Å, 2 Cs at 3.27–3.59 Å
Volume 173.9 Å³ per formula unit, formation energy -2495 kJ/mol

---

### CuH24BC8P4S4F4
Space group P2_1/c (No. 14), 184 atoms in the conventional cell
Cell: a = 12.158 Å, b = 14.654 Å, c = 11.930 Å, β = 98.32 °
Cu ×4 at 0.7145 0.1155 0.4776; neighbours 4 S at 2.31–2.36 Å
B ×4 at 0.7826 0.8777 0.0233; neighbours 4 F at 1.40 Å
P ×4 at 0.8645 0.0863 0.7275; neighbours 2 C at 1.79 Å, 1 S at 1.97 Å, 1 P at 2.22 Å
P ×4 at 0.9642 0.1601 0.6146; neighbours 2 C at 1.80 Å, 1 S at 1.97 Å, 1 P at 2.22 Å
P ×4 at 0.4977 0.1872 0.3024; neighbours 2 C at 1.79 Å, 1 S at 1.97 Å, 1 P at 2.21 Å
P ×4 at 0.5738 0.0630 0.2423; neighbours 2 C at 1.79 Å, 1 S at 1.97 Å, 1 P at 2.21 Å
H ×4 at 0.8699 0.1934 0.8795; neighbours 1 C at 1.09 Å
H ×4 at 0.8617 0.0775 0.9239; neighbours 1 C at 1.09 Å
H ×4 at 0.9911 0.1222 0.8953; neighbours 1 C at 1.09 Å
H ×4 at 0.9028 0.9467 0.6357; neighbours 1 C at 1.09 Å
H ×4 at 0.0021 0.9694 0.7582; neighbours 1 C at 1.09 Å
H ×4 at 0.8667 0.9297 0.7747; neighbours 1 C at 1.09 Å
H ×4 at 0.1233 0.0614 0.6355; neighbours 1 C at 1.09 Å
H ×4 at 0.1548 0.1759 0.6020; neighbours 1 C at 1.09 Å
H ×4 at 0.1349 0.1475 0.7433; neighbours 1 C at 1.09 Å
H ×4 at 0.8640 0.2997 0.6225; neighbours 1 C at 1.09 Å
H ×4 at 0.9743 0.2897 0.7389; neighbours 1 C at 1.09 Å
H ×4 at 0.0045 0.3173 0.6006; neighbours 1 C at 1.09 Å
H ×4 at 0.5148 0.2754 0.1366; neighbours 1 C at 1.09 Å
H ×4 at 0.3858 0.2145 0.1238; neighbours 1 C at 1.09 Å
H ×4 at 0.4061 0.3149 0.2088; neighbours 1 C at 1.09 Å
H ×4 at 0.4083 0.1003 0.4319; neighbours 1 C at 1.09 Å
H ×4 at 0.3402 0.2069 0.3959; neighbours 1 C at 1.09 Å
H ×4 at 0.3221 0.1136 0.2982; neighbours 1 C at 1.09 Å
H ×4 at 0.4066 0.9785 0.1877; neighbours 1 C at 1.09 Å
H ×4 at 0.4395 0.0488 0.0749; neighbours 1 C at 1.09 Å
H ×4 at 0.5158 0.9459 0.1116; neighbours 1 C at 1.09 Å
H ×4 at 0.7299 0.1546 0.2213; neighbours 1 C at 1.09 Å
H ×4 at 0.7271 0.0514 0.1402; neighbours 1 C at 1.09 Å
H ×4 at 0.6384 0.1449 0.0904; neighbours 1 C at 1.09 Å
C ×4 at 0.9013 0.1245 0.8708; neighbours 3 H at 1.09 Å, 1 P at 1.79 Å
C ×4 at 0.9141 0.9712 0.7228; neighbours 3 H at 1.09 Å, 1 P at 1.79 Å
C ×4 at 0.1087 0.1329 0.6538; neighbours 3 H at 1.09 Å, 1 P at 1.80 Å
C ×4 at 0.9498 0.2787 0.6481; neighbours 3 H at 1.09 Å, 1 P at 1.80 Å
C ×4 at 0.4462 0.2543 0.1802; neighbours 3 H at 1.09 Å, 1 P at 1.79 Å
C ×4 at 0.3799 0.1476 0.3633; neighbours 3 H at 1.09 Å, 1 P at 1.79 Å
C ×4 at 0.4732 0.0036 0.1439; neighbours 3 H at 1.09 Å, 1 P at 1.79 Å
C ×4 at 0.6779 0.1081 0.1652; neighbours 3 H at 1.09 Å, 1 P at 1.79 Å
S ×4 at 0.7064 0.1057 0.6694; neighbours 1 P at 1.97 Å, 1 Cu at 2.31 Å
S ×4 at 0.9040 0.1258 0.4576; neighbours 1 P at 1.97 Å, 1 Cu at 2.35 Å
S ×4 at 0.6150 0.2474 0.4089; neighbours 1 P at 1.97 Å, 1 Cu at 2.36 Å
S ×4 at 0.6330 0.9910 0.3773; neighbours 1 P at 1.97 Å, 1 Cu at 2.32 Å
F ×4 at 0.7662 0.8860 0.9052; neighbours 1 B at 1.40 Å
F ×4 at 0.6797 0.8738 0.0624; neighbours 1 B at 1.40 Å
F ×4 at 0.8426 0.9533 0.0710; neighbours 1 B at 1.40 Å
F ×4 at 0.8424 0.7980 0.0543; neighbours 1 B at 1.40 Å
Volume 525.8 Å³ per formula unit, formation energy -2561 kJ/mol

---

### CuBC4N4
Space group P-43m (No. 215), 10 atoms in the conventional cell
Cell: a = 5.438 Å
Cu ×1 at 0.0000 0.0000 0.0000; neighbours 4 N at 1.97 Å
B ×1 at 0.5000 0.5000 0.5000; neighbours 4 C at 1.58 Å
C ×4 at 0.3317 0.6683 0.6683; neighbours 1 N at 1.15 Å, 1 B at 1.58 Å
N ×4 at 0.2093 0.2093 0.2093; neighbours 1 C at 1.15 Å, 1 Cu at 1.97 Å
Volume 160.8 Å³ per formula unit, formation energy 194 kJ/mol
Same arrangement of atoms: LiCoC4O4, LiBC4N4, AgBC4N4